# Crystal structure (calculated, ±0.04 eV per atom)

### Sr3U6O28
Space group P1 (No. 1), 37 atoms in the conventional cell
Cell: a = 6.814 Å, b = 9.559 Å, c = 9.592 Å, α = 88.80 °, β = 69.59 °, γ = 69.42 °
Sr ×1 at 0.9802 0.0960 0.9229; neighbours 8 O at 2.53–3.00 Å
Sr ×1 at 0.0137 0.5715 0.3953; neighbours 10 O at 2.53–3.02 Å
Sr ×1 at 0.3372 0.7223 0.6115; neighbours 10 O at 2.56–2.93 Å
U ×1 at 0.2971 0.1495 0.5172; neighbours 7 O at 1.84–2.58 Å
U ×1 at 0.3027 0.6598 0.0099; neighbours 7 O at 1.84–2.63 Å
U ×1 at 0.6564 0.8399 0.1996; neighbours 7 O at 1.84–2.52 Å
U ×1 at 0.6649 0.3329 0.6925; neighbours 7 O at 1.84–2.67 Å
U ×1 at 0.0212 0.9701 0.3335; neighbours 7 O at 1.85–2.64 Å
U ×1 at 0.0248 0.4768 0.8305; neighbours 7 O at 1.85–2.65 Å
O ×1 at 0.2792 0.0002 0.6480; neighbours 1 U at 1.89 Å, 2 Sr at 2.56–2.64 Å
O ×1 at 0.3105 0.5057 0.1284; neighbours 1 U at 1.84 Å, 1 Sr at 2.57 Å
O ×1 at 0.6364 0.7145 0.3543; neighbours 1 U at 1.89 Å, 2 Sr at 2.58–2.62 Å
O ×1 at 0.6375 0.2129 0.8455; neighbours 1 U at 1.84 Å, 1 Sr at 2.57 Å
O ×1 at 0.0715 0.8198 0.4624; neighbours 1 U at 1.89 Å, 2 Sr at 2.60–2.66 Å
O ×1 at 0.0407 0.3407 0.9695; neighbours 1 U at 1.85 Å, 1 Sr at 2.59 Å
O ×1 at 0.3234 0.9998 0.3360; neighbours 3 U at 2.18 Å
O ×1 at 0.3338 0.5191 0.8149; neighbours 3 U at 2.23–2.25 Å, 1 Sr at 2.72 Å
O ×1 at 0.4100 0.2808 0.6426; neighbours 3 U at 2.17–2.65 Å
O ×1 at 0.4066 0.7846 0.1385; neighbours 3 U at 2.17–2.64 Å
O ×1 at 0.9165 0.1535 0.5160; neighbours 3 U at 2.19–2.58 Å
O ×1 at 0.9237 0.6531 0.0035; neighbours 3 U at 2.14–2.63 Å
O ×1 at 0.6605 0.0150 0.3903; neighbours 3 U at 2.20–2.52 Å
O ×1 at 0.6738 0.5348 0.8757; neighbours 3 U at 2.14–2.67 Å
O ×1 at 0.9963 0.2914 0.7115; neighbours 3 U at 2.22 Å, 1 Sr at 2.73 Å
O ×1 at 0.9974 0.7868 0.2069; neighbours 3 U at 2.22 Å, 1 Sr at 2.71 Å
O ×1 at 0.6810 0.9023 0.7468; neighbours 2 O at 1.26 Å
O ×1 at 0.4470 0.5136 0.3781; neighbours 1 O at 1.27 Å, 2 Sr at 2.74 Å
O ×1 at 0.8657 0.8928 0.7564; neighbours 1 O at 1.27 Å, 2 Sr at 2.87–3.00 Å
O ×1 at 0.8073 0.4036 0.2686; neighbours 1 O at 1.25 Å, 1 Sr at 2.98 Å
O ×1 at 0.6877 0.7990 0.6631; neighbours 1 O at 1.26 Å, 2 Sr at 2.93–3.02 Å
O ×1 at 0.6142 0.4185 0.2752; neighbours 2 O at 1.25–1.27 Å
O ×1 at 0.2583 0.3026 0.3983; neighbours 1 U at 1.84 Å, 1 Sr at 2.53 Å
O ×1 at 0.2517 0.8170 0.8889; neighbours 1 U at 1.89 Å, 2 Sr at 2.61–2.62 Å
O ×1 at 0.6997 0.9743 0.0635; neighbours 1 U at 1.84 Å, 1 Sr at 2.55 Å
O ×1 at 0.7004 0.4820 0.5641; neighbours 1 U at 1.89 Å, 2 Sr at 2.59–2.62 Å
O ×1 at 0.0098 0.0875 0.1792; neighbours 1 U at 1.85 Å, 1 Sr at 2.53 Å
O ×1 at 0.0615 0.5779 0.6584; neighbours 1 U at 1.88 Å, 2 Sr at 2.62–2.66 Å
Volume 544.5 Å³ per formula unit, formation energy -95.75 eV per formula unit